Crystal structures (computed, ±5 kJ/mol per atom)

### Sm2C
Space group R-3m (No. 166), 9 atoms in the conventional cell
Cell: a = 3.612 Å, c = 18.963 Å
Sm ×6 at 0.6667 0.3333 0.0732
C ×3 at 0.0000 0.0000 0.0000
Volume 71.4 Å³ per formula unit, formation energy -82 kJ/mol
Same arrangement of atoms: Yb2C, Tb2C, Lu2C, Ho2C

---

### Li3Fe2P3O12
Space group C2/c (No. 15), 80 atoms in the conventional cell
Cell: a = 14.115 Å, b = 8.728 Å, c = 8.519 Å, β = 124.01 °
Li ×8 at 0.8028 0.0322 0.3634
Li ×4 at 0.2500 0.2500 0.5000
Fe ×8 at 0.6081 0.2438 0.1481
P ×8 at 0.6528 0.9089 0.0321
P ×4 at 0.5000 0.4556 0.7500
O ×8 at 0.9307 0.0553 0.7991
O ×8 at 0.7303 0.8318 0.2277
O ×8 at 0.6734 0.0822 0.0689
O ×8 at 0.6858 0.8701 0.8939
O ×8 at 0.5888 0.3589 0.9205
O ×8 at 0.5318 0.8574 0.9533
Volume 217.5 Å³ per formula unit, formation energy -4611 kJ/mol

---

### Y2OsCu
Space group P4/mmm (No. 123), 4 atoms in the conventional cell
Cell: a = 4.833 Å, c = 3.418 Å
Y ×2 at 0.0000 0.5000 0.5000
Cu ×1 at 0.0000 0.0000 0.0000
Os ×1 at 0.5000 0.5000 0.0000
Volume 79.8 Å³ per formula unit, formation energy -61 kJ/mol
Same arrangement of atoms: LiZr2Ru, Ti2ReGa, Sc2CoGa, Ta2ReNi

---

### CdHgC4N4S4
Space group I-4 (No. 82), 28 atoms in the conventional cell
Cell: a = 11.433 Å, c = 4.121 Å
Cd ×2 at 0.0000 0.0000 0.0000
Hg ×2 at 0.5000 0.0000 0.7500
C ×8 at 0.7614 0.0886 0.6085
S ×8 at 0.8640 0.6395 0.5606
N ×8 at 0.9440 0.8487 0.2768
Volume 269.4 Å³ per formula unit, formation energy 235 kJ/mol

---

### SmHg2
Space group P6/mmm (No. 191), 3 atoms in the conventional cell
Cell: a = 4.883 Å, c = 3.442 Å
Sm ×1 at 0.0000 0.0000 0.0000
Hg ×2 at 0.6667 0.3333 0.5000
Volume 71.1 Å³ per formula unit, formation energy -187 kJ/mol
Same arrangement of atoms: NdHg2, CeHg2

---

### Ba2MgGe2O7
Space group P-42_1m (No. 113), 24 atoms in the conventional cell
Cell: a = 8.344 Å, c = 5.530 Å
Ba ×4 at 0.8349 0.3349 0.5081
Mg ×2 at 0.0000 0.0000 0.0000
Ge ×4 at 0.6409 0.1409 0.9571
O ×2 at 0.0000 0.5000 0.1620
O ×4 at 0.6385 0.1385 0.2683
O ×8 at 0.8170 0.0790 0.8131
Volume 192.5 Å³ per formula unit, formation energy -3190 kJ/mol
Same arrangement of atoms: Sr2CuSi2O7, Be2Er2SiO7, Ba2MnGe2O7, Na2LiBe2F7

SmCoC2 polymorphs (±7 meV/atom)

1) Cc, 50.0 Å³ per formula unit, energy above the lowest 0 meV/atom
   Sm: 8 C at 2.66–2.73 Å, 8 Co at 2.96–4.09 Å, 8 Sm at 3.72–4.50 Å
   Co: 4 C at 1.93–1.99 Å, 8 Sm at 2.96–4.09 Å
   C: 1 C at 1.37 Å, 2 Co at 1.94–1.96 Å, 4 Sm at 2.68–2.73 Å
   C: 1 C at 1.37 Å, 2 Co at 1.93–1.99 Å, 4 Sm at 2.66–2.71 Å

2) Amm2, 49.9 Å³ per formula unit, energy above the lowest 9 meV/atom
   Sm: 8 C at 2.68–2.69 Å, 8 Co at 2.96–4.14 Å, 8 Sm at 3.64–4.52 Å
   Co: 4 C at 1.96–1.99 Å, 8 Sm at 2.96–4.14 Å
   C: 1 C at 1.37 Å, 2 Co at 1.96–1.99 Å, 4 Sm at 2.68–2.69 Å

Crystal structure (±0.7 kcal/mol per atom)

### CaCoSmO4
Space group Cmc2_1 (No. 36), 28 atoms in the conventional cell
Cell: a = 5.177 Å, b = 11.650 Å, c = 5.345 Å
Ca ×4 at 0.5000 0.6052 0.4893; neighbours 9 O at 2.26–2.99 Å
Sm ×4 at 0.5000 0.8863 0.5148; neighbours 9 O at 2.28–3.03 Å
Co ×4 at 0.0000 0.7496 0.5012; neighbours 6 O at 1.87–2.00 Å
O ×8 at 0.2477 0.7704 0.2477; neighbours 2 Co at 1.87 Å, 2 Sm at 2.36–2.55 Å, 2 Ca at 2.38–2.66 Å
O ×4 at 0.0000 0.9131 0.5467; neighbours 1 Co at 1.92 Å, 3 Ca at 2.26–2.99 Å, 2 Sm at 2.61 Å
O ×4 at 0.0000 0.5795 0.4525; neighbours 1 Co at 2.00 Å, 3 Sm at 2.28–3.03 Å, 2 Ca at 2.61 Å
Volume 80.6 Å³ per formula unit, formation energy -444 kcal/mol

SmCd3 polymorphs (±3 kJ/mol)

A) Fm-3m, 90.8 Å³ per formula unit, relative energy 0.0 kJ/mol; a = 7.136 Å
   Sm (0.500, 0.500, 0.500): 14 Cd at 3.09–3.57 Å
   Cd (0.250, 0.250, 0.750): 10 Cd at 3.09–3.57 Å, 4 Sm at 3.09 Å
   Cd (0.000, 0.500, 0.500): 8 Cd at 3.09 Å, 6 Sm at 3.57 Å
B) P6_3/mmc, 93.6 Å³ per formula unit, relative energy 2.2 kJ/mol; a = 6.627 Å, c = 4.924 Å
   Sm (0.333, 0.667, 0.750): 12 Cd at 3.17–3.31 Å, 8 Sm at 4.55–4.92 Å
   Cd (0.159, 0.318, 0.250): 8 Cd at 3.07–3.46 Å, 4 Sm at 3.17–3.31 Å

CeSmO2 polymorphs (±0.6 kcal/mol)

1) I4_1/amd, 61.4 Å³ per formula unit, relative energy 1.5 kcal/mol; a = 4.970 Å, c = 9.938 Å; origin choice 2
   Ce (0.000, 0.750, 0.125): 6 O at 2.49–2.51 Å
   Sm (0.000, 0.250, 0.375): 6 O at 2.45–2.49 Å
   O (0.000, 0.250, 0.128): 3 Sm at 2.45–2.49 Å, 3 Ce at 2.49–2.51 Å
2) R-3m, 61.2 Å³ per formula unit, relative energy 0.0 kcal/mol; a = 3.488 Å, c = 17.417 Å
   Ce (0.333, 0.667, 0.667): 6 O at 2.55 Å
   Sm (0.000, 0.000, 0.500): 6 O at 2.42 Å
   O (0.333, 0.667, 0.423): 3 Sm at 2.42 Å, 3 Ce at 2.55 Å

Bond lengths by coordination number

| bond | neighbours | average length, median (Å) | average length, middle 80% (Å) | crystals | example |
| --- | --- | --- | --- | --- | --- |
| Sm–Cl | 6 | 2.66 | 2.65–2.68 | 26 | Cs2KSmCl6 |
| Sm–Cl | 7 | 2.77 | 2.75–2.94 | 8 | Rb2SmCl5 |
| Sm–Cl | 8 | 3.01 | 2.83–3.02 | 4 | Ba4Sm3Cl16 |

SmClO2 polymorphs

A) P2_1/m, 63.5 Å³ per formula unit, energy above the lowest 0.0 kcal/mol; a = 4.908 Å, b = 4.238 Å, c = 6.413 Å, β = 107.7 °
   Sm (0.819, 0.750, 0.169): 7 O at 2.33–2.70 Å, 4 Cl at 2.77–3.65 Å
   Cl (0.218, 0.250, 0.409): 4 Sm at 2.77–3.65 Å
   O (0.759, 0.250, 0.957): 1 O at 1.49 Å, 4 Sm at 2.44–2.70 Å
   O (0.613, 0.250, 0.129): 1 O at 1.49 Å, 3 Sm at 2.33–2.38 Å

B) P-1, 74.5 Å³ per formula unit, energy above the lowest 12.4 kcal/mol; a = 3.883 Å, b = 5.995 Å, c = 6.712 Å, α = 105.6 °, β = 93.8 °, γ = 95.9 °
   Sm (0.711, 0.889, 0.191): 5 O at 2.26–2.49 Å, 3 Cl at 2.81–2.88 Å
   Cl (0.788, 0.261, 0.557): 3 Sm at 2.81–2.88 Å
   O (0.351, 0.532, 0.967): 1 O at 1.34 Å, 2 Sm at 2.44–2.49 Å
   O (0.227, 0.055, 0.127): 3 Sm at 2.26–2.28 Å

Coordination of Sm by Cl alone, 55 crystal sites

neighbours,share
6,49%
7,20%
8,18%
9,13%

SmCl2 polymorphs (±7 meV/atom)

a) P4_2/mnm, 98.6 Å³ per formula unit, relative energy 83 meV/atom
   Sm: 6 Cl at 2.87–2.89 Å
   Cl: 3 Sm at 2.87–2.89 Å
b) Pnma, 74.8 Å³ per formula unit, relative energy 0 meV/atom
   Sm: 9 Cl at 2.90–3.43 Å
   Cl: 5 Sm at 3.02–3.43 Å
   Cl: 4 Sm at 2.90–2.98 Å

Sm2Co7 polymorphs

a) R-3m, 131.4 Å³ per formula unit, energy above the lowest 0 meV/atom; a = 5.011 Å, c = 36.265 Å
   Sm (0.000, 0.000, 0.948): 18 Co at 2.89–3.24 Å, 2 Sm at 3.51–3.76 Å
   Sm (0.000, 0.000, 0.851): 12 Co at 2.90–3.12 Å, 4 Sm at 3.18–3.51 Å
   Co (0.667, 0.333, 0.833): 6 Co at 2.55 Å, 6 Sm at 2.97 Å
   Co (0.000, 0.000, 0.721): 9 Co at 2.44–2.89 Å, 3 Sm at 2.89 Å
   Co (0.667, 0.333, 0.946): 9 Co at 2.44–2.89 Å, 3 Sm at 2.89 Å
   Co (0.500, 0.000, 0.000): 8 Co at 2.44–2.51 Å, 4 Sm at 3.13 Å
   Co (0.999, 0.499, 0.891): 7 Co at 2.44–2.55 Å, 5 Sm at 2.90–3.24 Å

b) P6_3/mmc, 131.4 Å³ per formula unit, energy above the lowest 0 meV/atom; a = 5.012 Å, c = 24.160 Å
   Sm (0.667, 0.333, 0.527): 12 Co at 2.90–3.12 Å, 4 Sm at 3.18–3.51 Å
   Sm (0.667, 0.333, 0.672): 18 Co at 2.90–3.24 Å, 2 Sm at 3.51–3.75 Å
   Co (0.000, 0.000, 0.500): 6 Co at 2.55 Å, 6 Sm at 2.97 Å
   Co (0.000, 0.000, 0.668): 9 Co at 2.43–2.89 Å, 3 Sm at 2.90 Å
   Co (0.667, 0.333, 0.332): 9 Co at 2.44–2.89 Å, 3 Sm at 2.90 Å
   Co (0.667, 0.833, 0.750): 8 Co at 2.45–2.51 Å, 4 Sm at 3.13 Å
   Co (0.668, 0.834, 0.587): 7 Co at 2.43–2.55 Å, 5 Sm at 2.90–3.24 Å